## CoJO3, J = Dy, Ho, Er and Tm, space group Pnma (No. 62) (computed, ±0.03 eV per atom)

compound  a (Å)  b (Å)  c (Å)  volume per formula unit (Å³)  J–O distance (Å)  formation energy from the elements (eV per formula unit)
CoDyO3    5.422  7.345  5.126  51.0                          2.22              −13.13
CoHoO3    5.422  7.322  5.102  50.6                          2.21              −13.17
CoErO3    5.423  7.304  5.081  50.3                          2.20              −13.22
CoTmO3    5.418  7.280  5.065  49.9                          2.18              −13.20